## Crystal structures (computed, machine-learned potential, ±0.05 eV per atom)

Mg6HfCo
Space group Amm2 (No. 38), 16 atoms in the conventional cell
Cell: a = 4.795 Å, b = 6.058 Å, c = 11.041 Å
Hf ×2 at 0.0000 0.5000 0.1912; neighbours 2 Co at 2.72 Å, 10 Mg at 2.97–3.32 Å
Mg ×4 at 0.5000 0.7436 0.0796; neighbours 2 Co at 2.92–3.38 Å, 8 Mg at 2.94–3.17 Å, 2 Hf at 3.07 Å
Mg ×2 at 0.5000 0.0000 0.3260; neighbours 10 Mg at 2.98–3.17 Å, 2 Co at 3.04 Å
Mg ×4 at 0.0000 0.2573 0.4254; neighbours 8 Mg at 2.94–3.26 Å, 2 Hf at 2.97–3.32 Å, 2 Co at 3.10 Å
Mg ×2 at 0.0000 0.0000 0.1659; neighbours 10 Mg at 2.98–3.26 Å, 2 Hf at 3.04 Å
Co ×2 at 0.5000 0.5000 0.3076; neighbours 2 Hf at 2.72 Å, 10 Mg at 2.92–3.38 Å
Volume 160.4 Å³ per formula unit, formation energy 1.07 eV per formula unit

CsMg6BO7
Space group Cm (No. 8), 30 atoms in the conventional cell
Cell: a = 5.874 Å, b = 5.987 Å, c = 12.048 Å, β = 91.77 °
Cs ×2 at 0.0048 0.0000 0.0324; neighbours 5 O at 2.75–3.95 Å
Mg ×2 at 0.0000 0.0000 0.5450; neighbours 5 O at 1.92–2.10 Å
Mg ×2 at 0.5033 0.0000 0.5354; neighbours 6 O at 2.08–2.27 Å
Mg ×4 at 0.7406 0.2503 0.3596; neighbours 3 O at 2.10–2.12 Å
Mg ×4 at 0.2648 0.7609 0.7235; neighbours 6 O at 2.03–2.27 Å
B ×2 at 0.6118 0.0000 0.8453; neighbours 3 O at 1.32–1.56 Å
O ×2 at 0.0066 0.0000 0.7047; neighbours 5 Mg at 1.92–2.13 Å, 1 Cs at 3.95 Å
O ×2 at 0.4913 0.0000 0.3625; neighbours 5 Mg at 2.08–2.10 Å
O ×2 at 0.5121 0.0000 0.7241; neighbours 1 B at 1.56 Å, 5 Mg at 2.04–2.27 Å
O ×4 at 0.6683 0.2016 0.8810; neighbours 1 B at 1.32 Å, 1 Mg at 2.03 Å, 2 Cs at 2.75–2.91 Å
O ×4 at 0.2512 0.7516 0.5353; neighbours 6 Mg at 2.10–2.27 Å
Volume 211.7 Å³ per formula unit, formation energy -37.71 eV per formula unit

CaEu3
Space group Fm-3m (No. 225), 16 atoms in the conventional cell
Cell: a = 8.982 Å
Ca ×4 at 0.0000 0.5000 0.0000; neighbours 14 Eu at 3.89–4.49 Å
Eu ×8 at 0.2500 0.7500 0.2500; neighbours 10 Eu at 3.89–4.49 Å, 4 Ca at 3.89 Å
Eu ×4 at 0.0000 0.0000 0.0000; neighbours 8 Eu at 3.89 Å, 6 Ca at 4.49 Å
Volume 181.2 Å³ per formula unit, formation energy 0.04 eV per formula unit

Na3CaB5O10
Space group P-1 (No. 2), 38 atoms in the conventional cell
Cell: a = 7.296 Å, b = 7.534 Å, c = 9.674 Å, α = 69.93 °, β = 80.83 °, γ = 61.17 °
Na ×2 at 0.7909 0.2207 0.4495; neighbours 5 O at 2.21–2.57 Å
Na ×2 at 0.4710 0.2702 0.7486; neighbours 6 O at 2.27–2.83 Å
Na ×2 at 0.0523 0.7892 0.1745; neighbours 6 O at 2.34–2.86 Å
Ca ×2 at 0.5364 0.2500 0.1171; neighbours 6 O at 2.24–2.45 Å
B ×2 at 0.8459 0.7383 0.7089; neighbours 4 O at 1.46–1.49 Å
B ×2 at 0.8123 0.8930 0.9116; neighbours 3 O at 1.32–1.40 Å
B ×2 at 0.2830 0.4397 0.4022; neighbours 3 O at 1.31–1.41 Å
B ×2 at 0.8510 0.3922 0.1275; neighbours 3 O at 1.33–1.40 Å
B ×2 at 0.7661 0.8685 0.4376; neighbours 3 O at 1.33–1.40 Å
O ×2 at 0.7146 0.0524 0.9671; neighbours 1 B at 1.32 Å, 1 Ca at 2.24 Å, 3 Na at 2.51–2.86 Å
O ×2 at 0.0658 0.6071 0.7552; neighbours 2 B at 1.37–1.47 Å, 2 Na at 2.36–2.83 Å
O ×2 at 0.7616 0.0050 0.3056; neighbours 1 B at 1.33 Å, 1 Ca at 2.27 Å, 2 Na at 2.45–2.57 Å
O ×2 at 0.2775 0.1269 0.1949; neighbours 2 B at 1.39–1.49 Å, 1 Ca at 2.40 Å, 1 Na at 2.55 Å
O ×2 at 0.9821 0.2594 0.0441; neighbours 2 B at 1.40 Å, 1 Na at 2.34 Å
O ×2 at 0.6988 0.3886 0.6167; neighbours 1 B at 1.31 Å, 3 Na at 2.21–2.48 Å
O ×2 at 0.7503 0.6026 0.7198; neighbours 2 B at 1.41–1.46 Å, 1 Ca at 2.45 Å, 1 Na at 2.48 Å
O ×2 at 0.6466 0.5037 0.0974; neighbours 1 B at 1.33 Å, 2 Ca at 2.32–2.35 Å, 1 Na at 2.41 Å
O ×2 at 0.7034 0.7115 0.4590; neighbours 2 B at 1.40 Å, 1 Na at 2.48 Å
O ×2 at 0.8383 0.8761 0.5588; neighbours 2 B at 1.39–1.46 Å, 2 Na at 2.31–2.43 Å
Volume 218.8 Å³ per formula unit, formation energy -51.98 eV per formula unit

---

## Crystal structure (±0.05 eV/atom)

### TcReSi2
Space group Imm2 (No. 44), 8 atoms in the conventional cell
Cell: a = 3.139 Å, b = 6.533 Å, c = 5.439 Å
Re ×2; neighbours 6 Si at 2.44 Å, 6 Tc at 3.13–3.27 Å, 2 Re at 3.14 Å
Si ×4; neighbours 3 Re at 2.44 Å, 3 Tc at 2.44 Å
Tc ×2; neighbours 6 Si at 2.44 Å, 6 Re at 3.13–3.27 Å, 2 Tc at 3.14 Å
Volume 55.8 Å³ per formula unit, formation energy -0.301 eV/atom